## Polymorphs of YBC (computed, from a machine-learned potential, ±7 meV/atom)

a) C2/m, 40.7 Å³ per formula unit, energy above the lowest 0 meV/atom; a = 12.700 Å, b = 3.577 Å, c = 3.594 Å, β = 93.9 °
   Y (0.649, 0.500, 0.215): 5 C at 2.39–2.56 Å, 6 B at 2.74–3.15 Å, 10 Y at 3.57–4.41 Å
   B (0.550, 0.000, 0.655): 1 C at 1.44 Å, 1 B at 1.63 Å, 6 Y at 2.74–3.15 Å
   C (0.337, 0.000, 0.276): 1 B at 1.44 Å, 5 Y at 2.39–2.56 Å
b) P6_3/mmc, 31.5 Å³ per formula unit, energy above the lowest 173 meV/atom; a = 3.021 Å, c = 7.969 Å
   Y (0.000, 0.000, 0.000): 6 B at 2.65 Å, 6 C at 2.65 Å, 8 Y at 3.02–3.98 Å
   B (0.667, 0.333, 0.250): 3 C at 1.74 Å, 6 Y at 2.65 Å
   C (0.667, 0.333, 0.750): 3 B at 1.74 Å, 6 Y at 2.65 Å

## Polymorphs of YBO3 (±0.8 kcal/mol)

1) Ama2, 58.1 Å³ per formula unit, energy above the lowest 11.6 kcal/mol; a = 8.530 Å, b = 6.445 Å, c = 4.226 Å
   Y (0.500, 0.000, 0.947): 8 O at 2.23–2.73 Å
   B (0.750, 0.136, 0.369): 3 O at 1.36–1.38 Å
   O (0.604, 0.169, 0.501): 1 B at 1.38 Å, 3 Y at 2.32–2.73 Å
   O (0.750, 0.567, 0.564): 1 B at 1.36 Å, 2 Y at 2.23 Å
2) Cmcm, 60.5 Å³ per formula unit, energy above the lowest 8.8 kcal/mol; a = 3.554 Å, b = 8.310 Å, c = 8.196 Å
   Y (0.000, 0.000, 0.500): 8 O at 2.27–3.12 Å
   B (0.000, 0.280, 0.250): 3 O at 1.36–1.38 Å
   O (0.000, 0.362, 0.397): 1 B at 1.38 Å, 3 Y at 2.28–3.12 Å
   O (0.500, 0.383, 0.750): 1 B at 1.36 Å, 2 Y at 2.27 Å
3) Cmcm, 53.9 Å³ per formula unit, energy above the lowest 0.0 kcal/mol; a = 11.298 Å, b = 6.512 Å, c = 8.788 Å
   Y (0.670, 0.500, 0.000): 8 O at 2.24–2.45 Å
   Y (0.500, 0.000, 0.000): 8 O at 2.26–2.42 Å
   B (0.880, 0.286, 0.250): 4 O at 1.44–1.50 Å
   B (0.500, 0.425, 0.250): 4 O at 1.45–1.50 Å
   O (0.609, 0.443, 0.750): 2 B at 1.50 Å, 2 Y at 2.33 Å
   O (0.000, 0.618, 0.750): 2 B at 1.50 Å, 2 Y at 2.33 Å
   O (0.825, 0.659, 0.608): 1 B at 1.44 Å, 3 Y at 2.24–2.42 Å
   O (0.000, 0.184, 0.606): 1 B at 1.45 Å, 3 Y at 2.26–2.45 Å
4) Pnma, 59.3 Å³ per formula unit, energy above the lowest 6.1 kcal/mol; a = 6.429 Å, b = 8.360 Å, c = 4.414 Å
   Y (0.500, 0.000, 0.500): 8 O at 2.27–3.04 Å
   B (0.868, 0.250, 0.470): 3 O at 1.37 Å
   O (0.820, 0.105, 0.604): 1 B at 1.38 Å, 3 Y at 2.28–3.04 Å
   O (0.531, 0.750, 0.697): 1 B at 1.37 Å, 2 Y at 2.27 Å

## Polymorphs of YBi3 (±7 meV/atom)

1) I4/mmm, 115.6 Å³ per formula unit, energy above the lowest 0 meV/atom; a = 4.582 Å, c = 11.010 Å
   Y (0.500, 0.500, 0.500): 12 Bi at 3.24–3.58 Å, 4 Y at 4.58 Å
   Bi (0.500, 0.000, 0.750): 8 Bi at 3.24–3.58 Å, 4 Y at 3.58 Å
   Bi (0.000, 0.000, 0.500): 4 Y at 3.24 Å, 8 Bi at 3.58 Å
2) P6_3/mmc, 116.1 Å³ per formula unit, energy above the lowest 25 meV/atom; a = 6.728 Å, c = 5.926 Å
   Y (0.667, 0.333, 0.250): 12 Bi at 3.36–3.50 Å
   Bi (0.346, 0.173, 0.750): 8 Bi at 3.24–3.58 Å, 4 Y at 3.36–3.50 Å

## Polymorphs of YBiO3

a) P2_12_12_1, 79.1 Å³ per formula unit, relative energy 61 meV/atom
   Y: 6 O at 2.19–2.44 Å
   Bi: 5 O at 2.11–2.57 Å
   O: 2 Bi at 2.15–2.30 Å, 2 Y at 2.29–2.34 Å
   O: 2 Y at 2.19–2.29 Å, 2 Bi at 2.28–2.57 Å
   O: 1 Bi at 2.11 Å, 2 Y at 2.29–2.44 Å

b) R-3, 76.1 Å³ per formula unit, relative energy 16 meV/atom
   Y: 6 O at 2.23–2.34 Å
   Bi: 6 O at 2.20–2.56 Å
   O: 2 Bi at 2.20–2.56 Å, 2 Y at 2.23–2.34 Å

c) R3c, 80.0 Å³ per formula unit, relative energy 0 meV/atom
   Y: 6 O at 2.21–2.34 Å
   Bi: 6 O at 2.17–2.72 Å
   O: 2 Bi at 2.17–2.72 Å, 2 Y at 2.21–2.34 Å